Crystal structures (computed, ±0.05 eV per atom)

### Li2CoMn2P3O12
Space group C2 (No. 5), 80 atoms in the conventional cell
Cell: a = 14.444 Å, b = 8.735 Å, c = 8.221 Å, β = 120.72 °
Li ×2 at 0.0000 0.3659 0.5000
Li ×2 at 0.0000 0.6619 0.0000
Li ×4 at 0.3144 0.5388 0.5904
Mn ×4 at 0.1017 0.2512 0.8935
Mn ×4 at 0.0932 0.7433 0.3988
Co ×4 at 0.7476 0.2526 0.2420
P ×4 at 0.8491 0.5960 0.1714
P ×2 at 0.0000 0.0638 0.5000
P ×2 at 0.0000 0.9637 0.0000
P ×4 at 0.8527 0.3940 0.6889
O ×4 at 0.0460 0.6413 0.8176
O ×4 at 0.4347 0.4690 0.5590
O ×4 at 0.8452 0.6442 0.3441
O ×4 at 0.8339 0.4178 0.1656
O ×4 at 0.7580 0.6608 0.9851
O ×4 at 0.9545 0.0640 0.0928
O ×4 at 0.0849 0.1757 0.6516
O ×4 at 0.0911 0.8590 0.1465
O ×4 at 0.8569 0.3149 0.8566
O ×4 at 0.8255 0.5662 0.6860
O ×4 at 0.7615 0.3285 0.4963
O ×4 at 0.0431 0.3666 0.3084
Volume 222.9 Å³ per formula unit, formation energy −47.08 eV per formula unit

### BeGe3
Space group Cm (No. 8), 8 atoms in the conventional cell
Cell: a = 5.004 Å, b = 10.446 Å, c = 3.424 Å, β = 132.98 °
Be ×2 at 0.5726 0.5000 0.8285
Ge ×4 at 0.9297 0.7889 0.6735
Ge ×2 at 0.5685 0.0000 0.8245
Volume 65.5 Å³ per formula unit, formation energy 1.60 eV per formula unit

### Ti3V2O9
Space group C2/c (No. 15), 56 atoms in the conventional cell
Cell: a = 16.872 Å, b = 4.992 Å, c = 7.060 Å, β = 105.80 °
Ti ×4 at 0.0000 0.0000 0.5000
Ti ×8 at 0.2843 0.5048 0.4221
V ×8 at 0.4255 0.9994 0.6045
O ×8 at 0.3917 0.3560 0.4779
O ×8 at 0.2742 0.3265 0.6794
O ×8 at 0.1767 0.6698 0.4327
O ×8 at 0.0442 0.6608 0.6268
O ×4 at 0.5000 0.6814 0.7500
Volume 143.0 Å³ per formula unit, formation energy −42.14 eV per formula unit